# Relaxed crystal structures (computed, from a machine-learned potential, ±3 kJ/mol per atom)

### Ca8Mn7TiO24
Space group Pm (No. 6), 160 atoms in the conventional cell
Cell: a = 10.504 Å, b = 14.888 Å, c = 10.589 Å, β = 90.00 °
Ca: neighbours 10 to 12 O at 2.29–3.15 Å
Ti: neighbours 6 O at 1.92–1.95 Å
Mn: neighbours 6 O at 1.86–1.92 Å
O: neighbours 0 to 2 Ti at 1.92–1.95 Å, 3 to 4 Ca at 2.29–3.15 Å, 0 to 2 Mn at 1.86–1.92 Å
Volume 414.0 Å³ per formula unit, formation energy -10249 kJ/mol

---

### K3GaF6
Space group Fm-3m (No. 225), 40 atoms in the conventional cell
Cell: a = 8.644 Å
K ×8 at 0.7500 0.7500 0.2500; neighbours 12 F at 3.07 Å
K ×4 at 0.0000 0.0000 0.5000; neighbours 6 F at 2.44 Å
Ga ×4 at 0.5000 0.0000 0.5000; neighbours 6 F at 1.88 Å
F ×24 at 0.7172 0.0000 0.5000; neighbours 1 Ga at 1.88 Å, 5 K at 2.44–3.07 Å
Volume 161.4 Å³ per formula unit, formation energy -2951 kJ/mol
Same arrangement of atoms: K3WF6, Rb3GaBr6, Cs3ScI6, Rb3GaF6

---

### AgInSe2
Space group R3m (No. 160), 12 atoms in the conventional cell
Cell: a = 4.287 Å, c = 20.618 Å
In ×3 at 0.6667 0.3333 0.8248; neighbours 4 Se at 2.48–2.70 Å
Ag ×3 at 0.3333 0.6667 0.6773; neighbours 4 Se at 2.54–2.76 Å
Se ×3 at 0.0000 0.0000 0.8768; neighbours 3 In at 2.70 Å, 1 Ag at 2.76 Å
Se ×3 at 0.6667 0.3333 0.7044; neighbours 1 In at 2.48 Å, 3 Ag at 2.54 Å
Volume 109.4 Å³ per formula unit, formation energy -161 kJ/mol
Same arrangement of atoms: CoMnN2, CuGaTe2, ZnFeS2, InGaP2